Crystal structures (calculated, ±0.05 eV per atom)

### Li4Cr5P6O22
Space group P2_1/c (No. 14), 74 atoms in the conventional cell
Cell: a = 12.507 Å, b = 6.722 Å, c = 10.367 Å, β = 103.42 °
Li ×4 at 0.3081 0.1432 0.9596; neighbours 4 O at 1.90–2.20 Å
Li ×4 at 0.1605 0.5440 0.5986; neighbours 6 O at 2.02–2.38 Å
Cr ×2 at 0.5000 0.5000 0.0000; neighbours 6 O at 2.00–2.31 Å
Cr ×4 at 0.3720 0.7325 0.7024; neighbours 6 O at 2.04–2.42 Å
Cr ×4 at 0.1600 0.9679 0.7105; neighbours 5 O at 2.02–2.30 Å
P ×4 at 0.4042 0.2356 0.7322; neighbours 4 O at 1.52–1.56 Å
P ×4 at 0.2325 0.5893 0.9202; neighbours 4 O at 1.49–1.59 Å
P ×4 at 0.0783 0.2805 0.9444; neighbours 4 O at 1.51–1.62 Å
O ×4 at 0.4909 0.1768 0.6523; neighbours 1 P at 1.56 Å, 2 Cr at 2.00–2.04 Å
O ×4 at 0.4880 0.2797 0.8662; neighbours 1 P at 1.56 Å, 2 Cr at 2.01–2.06 Å
O ×4 at 0.3373 0.4069 0.6595; neighbours 1 P at 1.52 Å, 2 Li at 2.05–2.34 Å, 1 Cr at 2.26 Å
O ×4 at 0.3296 0.0679 0.7605; neighbours 1 P at 1.53 Å, 2 Cr at 2.17–2.42 Å, 1 Li at 2.20 Å
O ×4 at 0.3148 0.4249 0.9470; neighbours 1 P at 1.49 Å, 1 Li at 1.90 Å, 1 Cr at 2.31 Å
O ×4 at 0.2434 0.7707 0.5379; neighbours 1 P at 1.52 Å, 1 Li at 2.02 Å, 1 Cr at 2.07 Å
O ×4 at 0.2364 0.7080 0.7951; neighbours 1 P at 1.53 Å, 2 Cr at 2.08–2.14 Å, 1 Li at 2.32 Å
O ×4 at 0.1039 0.2050 0.5947; neighbours 1 P at 1.52 Å, 1 Cr at 2.02 Å, 1 Li at 2.38 Å
O ×4 at 0.1460 0.1109 0.9074; neighbours 1 P at 1.52 Å, 2 Li at 1.99–2.21 Å, 1 Cr at 2.30 Å
O ×4 at 0.1136 0.4896 0.8880; neighbours 2 P at 1.59–1.62 Å
O ×4 at 0.0425 0.7643 0.6203; neighbours 1 P at 1.51 Å, 1 Cr at 2.07 Å, 1 Li at 2.14 Å
Volume 423.8 Å³ per formula unit, formation energy -89.18 eV per formula unit

### Tl8Cd3N42
Space group P-1 (No. 2), 53 atoms in the conventional cell
Cell: a = 8.531 Å, b = 10.450 Å, c = 11.554 Å, α = 100.05 °, β = 107.39 °, γ = 113.50 °
Tl ×2 at 0.4992 0.7618 0.8213; neighbours 7 N at 2.85–3.09 Å
Tl ×2 at 0.2380 0.4993 0.4889; neighbours 8 N at 2.79–3.04 Å
Tl ×2 at 0.0309 0.7942 0.8455; neighbours 5 N at 2.79–3.13 Å
Tl ×2 at 0.1524 0.1446 0.6809; neighbours 5 N at 2.75–3.08 Å
Cd ×2 at 0.1982 0.6398 0.1350; neighbours 6 N at 2.31–2.37 Å
Cd ×1 at 0.5000 0.0000 0.5000; neighbours 6 N at 2.32–2.43 Å
N ×2 at 0.3291 0.1971 0.4504; neighbours 2 N at 1.17–1.19 Å
N ×2 at 0.9009 0.5994 0.9983; neighbours 1 N at 1.20 Å, 2 Cd at 2.35–2.37 Å, 1 Tl at 3.02 Å
N ×2 at 0.9255 0.5293 0.2589; neighbours 2 N at 1.17–1.19 Å
N ×2 at 0.5318 0.1270 0.9245; neighbours 2 N at 1.16–1.20 Å, 1 Tl at 3.09 Å
N ×2 at 0.0527 0.5126 0.2514; neighbours 1 N at 1.19 Å, 1 Cd at 2.33 Å, 2 Tl at 2.79–2.91 Å
N ×2 at 0.5189 0.3488 0.7490; neighbours 1 N at 1.18 Å, 1 Cd at 2.33 Å, 1 Tl at 2.75 Å
N ×2 at 0.7951 0.6414 0.0159; neighbours 2 N at 1.16–1.20 Å
N ×2 at 0.1563 0.7272 0.6237; neighbours 1 N at 1.17 Å, 4 Tl at 2.93–3.13 Å
N ×2 at 0.4068 0.4359 0.3091; neighbours 1 N at 1.18 Å, 3 Tl at 2.85–2.98 Å
N ×2 at 0.2720 0.8641 0.2783; neighbours 1 N at 1.20 Å, 2 Cd at 2.34–2.43 Å
N ×2 at 0.4711 0.1991 0.4546; neighbours 1 N at 1.19 Å, 1 Cd at 2.32 Å, 1 Tl at 2.93 Å
N ×2 at 0.5551 0.4568 0.7201; neighbours 2 N at 1.18 Å
N ×2 at 0.3057 0.3156 0.9698; neighbours 1 N at 1.16 Å, 2 Tl at 2.93–3.08 Å
N ×2 at 0.3197 0.7654 0.0108; neighbours 1 N at 1.20 Å, 1 Cd at 2.31 Å, 2 Tl at 2.79–3.03 Å
N ×2 at 0.8097 0.8030 0.5538; neighbours 1 N at 1.17 Å, 2 Tl at 2.94 Å
N ×2 at 0.7598 0.0663 0.4466; neighbours 1 N at 1.18 Å, 1 Cd at 2.35 Å, 1 Tl at 2.90 Å
N ×2 at 0.6135 0.9773 0.1356; neighbours 1 N at 1.16 Å, 1 Tl at 2.93 Å
N ×2 at 0.1998 0.4564 0.7322; neighbours 1 N at 1.17 Å, 3 Tl at 2.92–3.04 Å
N ×2 at 0.1987 0.8294 0.5881; neighbours 2 N at 1.17 Å
N ×2 at 0.1475 0.9845 0.1535; neighbours 1 N at 1.16 Å, 1 Tl at 3.00 Å
N ×2 at 0.7905 0.0736 0.7842; neighbours 2 N at 1.16–1.20 Å
Volume 849.1 Å³ per formula unit, formation energy 31.85 eV per formula unit

### LiAsSe2
Space group Cc (No. 9), 16 atoms in the conventional cell
Cell: a = 12.293 Å, b = 5.532 Å, c = 5.534 Å, β = 113.01 °
Li ×4 at 0.0013 0.2665 0.5074; neighbours 6 Se at 2.74–2.94 Å
As ×4 at 0.2843 0.7171 0.8324; neighbours 3 Se at 2.33–2.48 Å
Se ×4 at 0.2434 0.7184 0.2336; neighbours 2 As at 2.46–2.48 Å, 2 Li at 2.74–2.94 Å
Se ×4 at 0.4895 0.7367 0.9920; neighbours 1 As at 2.33 Å, 4 Li at 2.75–2.80 Å
Volume 86.6 Å³ per formula unit, formation energy -2.59 eV per formula unit